## Crystal structure (calculated, machine-learned potential, ±0.03 eV per atom)

### Ge2SeS
Space group Pmc2_1 (No. 26), 8 atoms in the conventional cell
Cell: a = 3.693 Å, b = 4.405 Å, c = 10.615 Å
Ge ×2 at 0.0000 0.1487 0.6250; neighbours 1 S at 2.42 Å, 2 Se at 2.54 Å
Ge ×2 at 0.5000 0.3875 0.3809; neighbours 2 S at 2.45 Å, 1 Se at 2.58 Å
Se ×2 at 0.5000 0.2434 0.1455; neighbours 3 Ge at 2.54–2.58 Å
S ×2 at 0.0000 0.2543 0.8487; neighbours 3 Ge at 2.42–2.45 Å
Volume 86.3 Å³ per formula unit, formation energy -1.07 eV per formula unit